## Isostructural Mg2T3MoS8, T = V, Cr, Mn, Fe, Co and Ni, R-3m (No. 166) (calculated, from a machine-learned potential, ±3 kJ/mol per atom)

- Mg2V3MoS8: a 7.237 Å, c 17.767 Å, volume per formula unit 268.6 Å³, T–S distance 2.45 Å, energy of formation -1493 kJ/mol
- Mg2Cr3MoS8: a 7.183 Å, c 17.754 Å, volume per formula unit 264.4 Å³, T–S distance 2.42 Å, energy of formation -1441 kJ/mol
- Mg2Mn3MoS8: a 7.262 Å, c 18.101 Å, volume per formula unit 275.6 Å³, T–S distance 2.43 Å, energy of formation -1327 kJ/mol
- Mg2Fe3MoS8: a 7.247 Å, c 17.827 Å, volume per formula unit 270.4 Å³, T–S distance 2.44 Å, energy of formation -1012 kJ/mol
- Mg2Co3MoS8: a 6.975 Å, c 17.349 Å, volume per formula unit 243.7 Å³, T–S distance 2.29 Å, energy of formation -1019 kJ/mol
- Mg2Ni3MoS8: a 7.051 Å, c 17.589 Å, volume per formula unit 252.4 Å³, T–S distance 2.31 Å, energy of formation -925 kJ/mol

---

## Isostructural Mg2G3WS8, G = Al, Ga and In, R-3m (No. 166)

| compound | a (Å) | c (Å) | G–S distance (Å) | formation energy from the elements (kJ/mol) |
| --- | --- | --- | --- | --- |
| Mg2Al3WS8 | 7.156 | 17.890 | 2.41 | −1665 |
| Mg2Ga3WS8 | 7.229 | 18.029 | 2.46 | −1242 |
| Mg2In3WS8 | 7.503 | 18.471 | 2.58 | −1237 |

---

## Isostructural Mg2L3WS8, L = La, Sm, Dy and Lu, R-3m (No. 166)

compound,a (Å),c (Å),volume per formula unit (Å³),L–S distance (Å),formation energy from the elements (kJ/mol)
Mg2La3WS8,8.052,18.979,355.2,2.80,-2237
Mg2Sm3WS8,7.857,18.646,332.3,2.71,-2285
Mg2Dy3WS8,7.768,18.470,321.8,2.67,-2359
Mg2Lu3WS8,7.661,18.357,311.0,2.63,-2371

---

## Isostructural Mg2L3WS8, L = Sc, Cr, Mn, Fe and Co, R-3m (No. 166) (±0.03 eV per atom)

- Mg2Sc3WS8: a 7.481 Å, c 18.078 Å, volume per formula unit 292.1 Å³, formation energy from the elements -23.81 eV per formula unit
- Mg2Cr3WS8: a 7.188 Å, c 17.684 Å, volume per formula unit 263.8 Å³, formation energy from the elements -14.16 eV per formula unit
- Mg2Mn3WS8: a 7.284 Å, c 18.316 Å, volume per formula unit 280.5 Å³, formation energy from the elements -13.71 eV per formula unit
- Mg2Fe3WS8: a 7.239 Å, c 17.781 Å, volume per formula unit 269.0 Å³, formation energy from the elements -10.18 eV per formula unit
- Mg2Co3WS8: a 6.985 Å, c 17.285 Å, volume per formula unit 243.5 Å³, formation energy from the elements -9.97 eV per formula unit

---

## Isostructural Mg2M3WS8, M = Sc, Y and La, R-3m (No. 166) (±0.03 eV/atom)

- Mg2Sc3WS8: a 7.481 Å, c 18.078 Å, volume per formula unit 292.1 Å³, energy of formation -1.700 eV/atom
- Mg2Y3WS8: a 7.756 Å, c 18.493 Å, volume per formula unit 321.1 Å³, energy of formation -1.772 eV/atom
- Mg2La3WS8: a 8.052 Å, c 18.979 Å, volume per formula unit 355.2 Å³, energy of formation -1.656 eV/atom

---

## Isostructural Mg2LCr3S8, L = Al, Ga and In, R-3m (No. 166) (±0.03 eV per atom)

{"compound": "Mg2AlCr3S8", "a (Å)": "7.162", "c (Å)": "17.496", "L–S distance (Å)": "2.40", "formation energy (eV per formula unit)": "-17.40"}
{"compound": "Mg2GaCr3S8", "a (Å)": "7.171", "c (Å)": "17.617", "L–S distance (Å)": "2.44", "formation energy (eV per formula unit)": "-15.88"}
{"compound": "Mg2InCr3S8", "a (Å)": "7.215", "c (Å)": "18.024", "L–S distance (Å)": "2.57", "formation energy (eV per formula unit)": "-15.68"}